Crystal structures (computed, ±0.05 eV per atom)

### ZnMo2O4
Space group Cm (No. 8), 84 atoms in the conventional cell
Cell: a = 9.919 Å, b = 5.937 Å, c = 15.740 Å, β = 99.46 °
Zn ×2 at 0.6698 0.5000 0.9711
Zn ×2 at 0.5264 0.0000 0.6236
Zn ×2 at 0.8265 0.0000 0.6823
Zn ×2 at 0.7979 0.0000 0.2845
Zn ×2 at 0.9821 0.5000 0.0128
Zn ×2 at 0.9994 0.5000 0.3756
Mo ×4 at 0.9257 0.7111 0.8347
Mo ×4 at 0.2816 0.7212 0.4966
Mo ×2 at 0.6509 0.0000 0.8318
Mo ×2 at 0.6552 0.5000 0.3170
Mo ×2 at 0.6198 0.5000 0.6808
Mo ×4 at 0.5640 0.7238 0.1749
Mo ×2 at 0.5006 0.5000 0.4953
Mo ×2 at 0.8548 0.5000 0.1653
Mo ×2 at 0.7664 0.0000 0.0145
O ×4 at 0.6046 0.7916 0.9319
O ×2 at 0.9776 0.5000 0.7423
O ×2 at 0.8386 0.5000 0.9143
O ×4 at 0.9615 0.7936 0.5955
O ×2 at 0.9928 0.0000 0.7716
O ×2 at 0.8285 0.0000 0.4067
O ×4 at 0.7354 0.7584 0.7510
O ×2 at 0.8543 0.0000 0.8998
O ×2 at 0.7011 0.0000 0.5762
O ×4 at 0.7586 0.2940 0.2461
O ×2 at 0.8285 0.5000 0.4197
O ×4 at 0.0936 0.7795 0.4146
O ×2 at 0.6512 0.5000 0.0960
O ×2 at 0.7072 0.5000 0.5640
O ×2 at 0.9671 0.0000 0.2432
O ×2 at 0.6409 0.0000 0.1083
O ×4 at 0.3909 0.7483 0.0787
O ×2 at 0.5306 0.0000 0.2560
Volume 76.2 Å³ per formula unit, formation energy -11.97 eV per formula unit

### LaRu2Si2
Space group I4/mmm (No. 139), 10 atoms in the conventional cell
Cell: a = 4.221 Å, c = 9.831 Å
La ×2 at 0.5000 0.5000 0.5000
Si ×4 at 0.5000 0.5000 0.1386
Ru ×4 at 0.5000 0.0000 0.2500
Volume 87.6 Å³ per formula unit, formation energy -4.31 eV per formula unit

* * *

Li2VCPO7
Space group P2_1 (No. 4), 24 atoms in the conventional cell
Cell: a = 4.956 Å, b = 6.313 Å, c = 8.275 Å, β = 95.88 °
Li ×2 at 0.6995 0.7583 0.1013; neighbours 4 O at 1.88–2.14 Å
Li ×2 at 0.2300 0.5418 0.2739; neighbours 5 O at 1.99–2.22 Å
V ×2 at 0.7025 0.2417 0.3225; neighbours 6 O at 1.93–2.10 Å
P ×2 at 0.7693 0.7457 0.4164; neighbours 4 O at 1.51–1.55 Å
C ×2 at 0.8305 0.2522 0.0458; neighbours 3 O at 1.25–1.31 Å
O ×2 at 0.5772 0.2395 0.0721; neighbours 1 C at 1.30 Å, 1 Li at 1.88 Å, 1 V at 2.10 Å
O ×2 at 0.0856 0.7270 0.0901; neighbours 1 C at 1.25 Å, 2 Li at 1.94–1.99 Å
O ×2 at 0.9933 0.2865 0.1774; neighbours 1 C at 1.31 Å, 1 V at 1.99 Å, 1 Li at 2.10 Å
O ×2 at 0.7082 0.9375 0.3031; neighbours 1 P at 1.54 Å, 1 V at 1.93 Å, 1 Li at 2.01 Å
O ×2 at 0.6535 0.5616 0.3074; neighbours 1 P at 1.55 Å, 1 V at 2.04 Å, 2 Li at 2.09–2.14 Å
O ×2 at 0.3652 0.2658 0.4281; neighbours 1 P at 1.51 Å, 1 V at 1.97 Å, 1 Li at 2.22 Å
O ×2 at 0.0753 0.7145 0.4558; neighbours 1 P at 1.53 Å, 1 V at 2.05 Å, 1 Li at 2.07 Å
Volume 128.8 Å³ per formula unit, formation energy -28.20 eV per formula unit

---

ErNiAl
Space group P-62m (No. 189), 9 atoms in the conventional cell
Cell: a = 6.965 Å, c = 3.756 Å
Er ×3 at 0.4163 0.0000 0.5000; neighbours 5 Ni at 2.81–2.90 Å, 6 Al at 3.05–3.14 Å, 6 Er at 3.63–3.76 Å
Al ×3 at 0.7610 0.0000 0.0000; neighbours 4 Ni at 2.51–2.71 Å, 2 Al at 2.88 Å, 6 Er at 3.05–3.14 Å
Ni ×2 at 0.3333 0.6667 0.0000; neighbours 3 Al at 2.71 Å, 6 Er at 2.81 Å
Ni ×1 at 0.0000 0.0000 0.5000; neighbours 6 Al at 2.51 Å, 3 Er at 2.90 Å
Volume 52.6 Å³ per formula unit, formation energy -1.89 eV per formula unit

---

Ir2ZnB2
Space group I4/mmm (No. 139), 10 atoms in the conventional cell
Cell: a = 2.952 Å, c = 12.605 Å
Zn ×2 at 0.0000 0.0000 0.0000; neighbours 8 Ir at 2.63 Å, 4 Zn at 2.95 Å
B ×4 at 0.5000 0.0000 0.2500; neighbours 4 Ir at 2.14 Å
Ir ×4 at 0.0000 0.0000 0.3734; neighbours 4 B at 2.14 Å, 4 Zn at 2.63 Å, 5 Ir at 2.95–3.19 Å
Volume 54.9 Å³ per formula unit, formation energy -1.45 eV per formula unit

---

NaBaTiNbO6
Space group F-43m (No. 216), 40 atoms in the conventional cell
Cell: a = 7.901 Å
Ba ×4 at 0.7500 0.7500 0.7500; neighbours 12 O at 2.79 Å
Na ×4 at 0.7500 0.2500 0.7500; neighbours 12 O at 2.79 Å
Ti ×4 at 0.5000 0.0000 0.5000; neighbours 6 O at 1.97 Å
Nb ×4 at 0.5000 0.0000 0.0000; neighbours 6 O at 1.99 Å
O ×24 at 0.2512 0.0000 0.5000; neighbours 1 Ti at 1.97 Å, 1 Nb at 1.99 Å, 2 Ba at 2.79 Å, 2 Na at 2.79 Å
Volume 123.3 Å³ per formula unit, formation energy -30.57 eV per formula unit

---

HoTa7O19
Space group P-6c2 (No. 188), 54 atoms in the conventional cell
Cell: a = 6.179 Å, c = 19.850 Å
Ho ×2 at 0.3333 0.6667 0.5000; neighbours 8 O at 2.37–2.58 Å
Ta ×12 at 0.3622 0.3626 0.6557; neighbours 7 O at 1.90–2.40 Å
Ta ×2 at 0.6667 0.3333 0.0000; neighbours 6 O at 1.99 Å
O ×12 at 0.9998 0.7505 0.1534; neighbours 3 Ta at 1.99–2.40 Å
O ×6 at 0.0471 0.6238 0.7500; neighbours 2 Ta at 1.90 Å
O ×4 at 0.3333 0.6667 0.6300; neighbours 3 Ta at 2.04 Å, 1 Ho at 2.58 Å
O ×12 at 0.4280 0.3839 0.5557; neighbours 2 Ta at 1.99–2.02 Å, 1 Ho at 2.37 Å
O ×4 at 0.6667 0.3333 0.8327; neighbours 3 Ta at 1.99 Å
Volume 328.2 Å³ per formula unit, formation energy -86.02 eV per formula unit

---

K4H6C2O9
Space group C2/c (No. 15), 84 atoms in the conventional cell
Cell: a = 11.810 Å, b = 13.628 Å, c = 7.041 Å, β = 120.67 °
K ×4 at 0.5000 0.1159 0.7500; neighbours 8 O at 2.71–2.99 Å
K ×4 at 0.5000 0.8143 0.7500; neighbours 10 O at 2.71–3.34 Å
K ×8 at 0.6443 0.6505 0.5421; neighbours 9 O at 2.75–3.44 Å
H ×8 at 0.0686 0.0464 0.8470; neighbours 1 O at 0.98 Å
H ×8 at 0.3243 0.9736 0.8701; neighbours 1 O at 0.98 Å
H ×8 at 0.2894 0.0718 0.9504; neighbours 1 O at 0.99 Å
C ×8 at 0.8079 0.8254 0.8500; neighbours 3 O at 1.28–1.29 Å
O ×8 at 0.3951 0.2711 0.8473; neighbours 1 C at 1.28 Å, 5 K at 2.71–3.10 Å
O ×8 at 0.7028 0.8489 0.6666; neighbours 1 C at 1.29 Å, 4 K at 2.72–2.85 Å
O ×8 at 0.8237 0.8569 0.0354; neighbours 1 C at 1.29 Å, 3 K at 2.80–3.34 Å
O ×4 at 0.5000 0.4998 0.7500; neighbours 2 H at 0.98 Å, 4 K at 2.78–3.44 Å
O ×8 at 0.3530 0.0414 0.9169; neighbours 2 H at 0.98 Å, 4 K at 2.74–2.99 Å
Volume 243.6 Å³ per formula unit, formation energy -34.30 eV per formula unit

---

Zn3RhF6
Space group P1 (No. 1), 10 atoms in the conventional cell
Cell: a = 5.269 Å, b = 5.733 Å, c = 6.178 Å, α = 101.05 °, β = 95.34 °, γ = 105.09 °
Zn ×1 at 0.2700 0.5103 0.9973; neighbours 4 F at 1.87–1.91 Å
Zn ×1 at 0.6970 0.1064 0.5606; neighbours 3 F at 1.94–2.24 Å, 1 Zn at 2.32 Å
Zn ×1 at 0.2374 0.9568 0.4858; neighbours 3 F at 2.01–2.09 Å, 1 Zn at 2.32 Å
Rh ×1 at 0.9434 0.9655 0.0013; neighbours 5 F at 2.01–2.43 Å
F ×1 at 0.9513 0.0911 0.3326; neighbours 1 Rh at 2.03 Å, 2 Zn at 2.04–2.09 Å
F ×1 at 0.9416 0.8709 0.6669; neighbours 2 Zn at 2.01–2.24 Å, 1 Rh at 2.03 Å
F ×1 at 0.3106 0.2043 0.0517; neighbours 1 Zn at 1.91 Å, 1 Rh at 2.01 Å
F ×1 at 0.5716 0.7370 0.9458; neighbours 1 Zn at 1.87 Å, 1 Rh at 2.01 Å
F ×1 at 0.9801 0.3685 0.7591; neighbours 2 Zn at 1.91–1.94 Å
F ×1 at 0.0970 0.6891 0.1991; neighbours 2 Zn at 1.91–2.04 Å, 1 Rh at 2.43 Å
Volume 174.8 Å³ per formula unit, formation energy -17.74 eV per formula unit

---

LiCrFeO4
Space group C2/c (No. 15), 28 atoms in the conventional cell
Cell: a = 8.172 Å, b = 8.225 Å, c = 5.777 Å, β = 133.88 °
Li ×4 at 0.5000 0.8703 0.7500; neighbours 4 O at 1.93–1.99 Å
Cr ×4 at 0.5000 0.5000 0.5000; neighbours 6 O at 1.89–1.97 Å
Fe ×4 at 0.7500 0.2500 0.0000; neighbours 6 O at 2.00–2.03 Å
O ×8 at 0.7810 0.0043 0.0270; neighbours 2 Cr at 1.90–1.97 Å, 1 Li at 1.99 Å, 1 Fe at 2.03 Å
O ×8 at 0.4953 0.7298 0.4773; neighbours 1 Cr at 1.89 Å, 1 Li at 1.93 Å, 2 Fe at 2.00 Å
Volume 70.0 Å³ per formula unit, formation energy -13.75 eV per formula unit